Lowest-energy products of mixtures of solids, 0 K (calculated)

2 Ag2O + Mo → 4 Ag + MoO2   −124 ± 3 kcal/mol
LiI + SbI3: no products of lower energy found
GeBr4 + Ir: no products of lower energy found
CsCl + Ni: no products of lower energy found
PbBr2 + NbBr5: no products of lower energy found
TiI4 + NbI5: no products of lower energy found
MnO2 + Cd → CdO + MnO   −29 ± 1.8 kcal/mol
ReS2 + Mo → Re + MoS2   −24 ± 3 kcal/mol

* * *

Ag2Se + Ni → 2 Ag + NiSe
Formation energies (kJ/mol): Ag2Se -41; Ni 0; Ag 0; NiSe -78.
ΔE = 2×(0) + 1×(-78) − 1×(-41) − 1×(0) = -37 ± 15 kJ/mol

15 TbBr3 + 7 Lu → 7 LuBr3 + 3 Tb5Br8
Formation energies (kJ/mol): TbBr3 -781.76; Lu 0.00; LuBr3 -768.22; Tb5Br8 -2152.34.
ΔE = 7×(-768.22) + 3×(-2152.34) − 15×(-781.76) − 7×(0.00) ≈ -108 ± 80 kJ/mol

HoBr3 + TlBr: no products of lower energy found

* * *

Nd2O3 + Np2O5: no products of lower energy found
IrF3 + 3 Ag ⟶ Ir + 3 AgF   -0.71 ± 0.14 eV
Pm2Se3 + Np ⟶ NpSe + 2 PmSe   -0.83 ± 0.2 eV
3 TiCl4 + 4 Ce ⟶ 3 Ti + 4 CeCl3   -18.15 ± 0.4 eV
PbCl2 + BCl3: no products of lower energy found
2 HBr + Be ⟶ H2 + BeBr2   -2.51 ± 0.3 eV
CsF + Th: no products of lower energy found
WBr4 + CeBr3: no products of lower energy found
3 Hg2F2 + 2 Pr ⟶ 6 Hg + 2 PrF3   -20.06 ± 0.3 eV
HfI4 + PtI4: no products of lower energy found